Crystal structures of LiSrAlF6 (calculated, ±7 meV/atom)

a) P2_1/c, 106.0 Å³ per formula unit, energy above the lowest 12 meV/atom
   Sr: 11 F at 2.37–3.16 Å
   Li: 4 F at 1.83–1.92 Å
   Al: 6 F at 1.75–1.84 Å
   F: 1 Al at 1.75–1.84 Å, 1 to 3 Sr at 2.37–3.16 Å, 0 to 1 Li at 1.83–1.92 Å
b) P-31c, 112.6 Å³ per formula unit, energy above the lowest 0 meV/atom
   Sr: 6 F at 2.42 Å
   Li: 6 F at 2.00 Å
   Al: 6 F at 1.80 Å
   F: 1 Al at 1.80 Å, 1 Li at 2.00 Å, 1 Sr at 2.42 Å

---

Crystal structures of LiSrAlO3

A) I4mm, 65.9 Å³ per formula unit, relative energy 0 meV/atom; a = 3.649 Å, c = 9.891 Å
   Sr (0.000, 0.000, 0.809): 8 O at 2.58–2.76 Å
   Li (0.000, 0.000, 0.517): 5 O at 1.95–2.00 Å
   Al (0.500, 0.500, 0.638): 5 O at 1.80–1.86 Å
   O (0.000, 0.500, 0.600): 2 Al at 1.86 Å, 2 Li at 2.00 Å, 2 Sr at 2.76 Å
   O (0.500, 0.500, 0.820): 1 Al at 1.80 Å, 1 Li at 1.95 Å, 4 Sr at 2.58 Å

B) P4mm, 67.9 Å³ per formula unit, relative energy 110 meV/atom; a = 3.598 Å, c = 5.247 Å
   Sr (0.000, 0.000, 0.928): 8 O at 2.70–2.72 Å
   Li (0.000, 0.000, 0.454): 4 O at 1.85 Å
   Al (0.500, 0.500, 0.443): 5 O at 1.81–1.87 Å
   O (0.000, 0.500, 0.538): 2 Li at 1.85 Å, 2 Al at 1.87 Å, 2 Sr at 2.72 Å
   O (0.500, 0.500, 0.098): 1 Al at 1.81 Å, 4 Sr at 2.70 Å